Ternary fluorides from TiF4 and fluorides of the alkaline earth metals (calculated, machine-learned potential, ±6 kJ/mol)

element: Mg, Ca, Ba
reaction: MgF2 + TiF4 ⟶ MgTiF6, CaF2 + TiF4 ⟶ CaTiF6, BaF2 + TiF4 ⟶ BaTiF6
energy per formula unit of product (kJ/mol): -44, -43, -105

Ternary fluorides from CsF and fluorides of the pnictogens (±1.3 kcal/mol)

element,reaction,energy per formula unit of product (kcal/mol)
P,PF5 + CsF -> CsPF6,-43
As,AsF5 + CsF -> CsAsF6,-54
Sb,SbF5 + CsF -> CsSbF6,-55

Ternary fluorides from ScF3 and fluorides of the alkali metals (±0.07 eV)

| element | reaction | reaction energy per formula unit formed (eV) |
| --- | --- | --- |
| Li | 3 LiF + ScF3 ⟶ Li3ScF6 | 0.08 |
| Na | 3 NaF + ScF3 ⟶ Na3ScF6 | -0.42 |
| K | 3 KF + ScF3 ⟶ K3ScF6 | -0.50 |
| Rb | 3 RbF + ScF3 ⟶ Rb3ScF6 | -1.11 |
| Cs | 3 CsF + ScF3 ⟶ Cs3ScF6 | -1.28 |

Ternary fluorides from AuF3 and fluorides of the alkali metals

element: K, Rb, Cs
reaction: 3 KF + AuF3 → K3AuF6, 3 RbF + AuF3 → Rb3AuF6, 3 CsF + AuF3 → Cs3AuF6
energy per formula unit of product (eV): 0.24, -0.09, -0.22

Ternary fluorides from CoF2 and fluorides of the alkali metals (±0.8 kcal/mol)

| element | reaction | reaction energy per formula unit formed (kcal/mol) |
| --- | --- | --- |
| Na | NaF + CoF2 = NaCoF3 | −3 |
| K | KF + CoF2 = KCoF3 | −11 |
| Rb | RbF + CoF2 = RbCoF3 | −12 |
| Cs | CsF + CoF2 = CsCoF3 | −10 |

Lowest-energy products of mixtures of solids, 0 K

CeF4 + ErF3: no products of lower energy found
LaF3 + IrF4: no products of lower energy found

GF (Fm-3m), G = Li, Na and Rb (±3 kJ/mol per atom)

- LiF: a 3.971 Å, volume per formula unit 15.7 Å³, G–F distance 1.99 Å, formation energy from the elements -620 kJ/mol
- NaF: a 4.585 Å, volume per formula unit 24.1 Å³, G–F distance 2.29 Å, formation energy from the elements -576 kJ/mol
- RbF: a 5.592 Å, volume per formula unit 43.7 Å³, G–F distance 2.80 Å, formation energy from the elements -558 kJ/mol

Ternary fluorides from LiF and fluorides of the 3d metals (±0.07 eV)

element,reaction,energy per formula unit of product (eV),change in volume (%)
Sc,ScF3 + 3 LiF ⟶ Li3ScF6,0.08,-8.0
Cr,CrF3 + 3 LiF ⟶ Li3CrF6,-0.29,6.8
Fe,FeF3 + 3 LiF ⟶ Li3FeF6,-0.15,4.3